Relaxed crystal structures (calculated, from a machine-learned potential, ±3 kJ/mol per atom)

### MnTa3S6
Space group P6_322 (No. 182), 20 atoms in the conventional cell
Cell: a = 5.741 Å, c = 12.693 Å
Ta ×2 at 0.0000 0.0000 0.5000
Ta ×4 at 0.6667 0.3333 0.0008
Mn ×2 at 0.6667 0.3333 0.7500
S ×12 at 0.0044 0.6715 0.6233
Volume 181.2 Å³ per formula unit, formation energy −1241 kJ/mol
Same arrangement of atoms: FeNb3Se6, CrTa3S6, FeTa3S6, Nb3VS6

### MnTi4S8
Space group P-3m1 (No. 164), 13 atoms in the conventional cell
Cell: a = 3.422 Å, c = 23.041 Å
Ti ×2 at 0.0000 0.0000 0.6362
Ti ×2 at 0.0000 0.0000 0.1221
Mn ×1 at 0.0000 0.0000 0.5000
S ×2 at 0.3333 0.6667 0.5674
S ×2 at 0.3333 0.6667 0.3051
S ×2 at 0.3333 0.6667 0.0613
S ×2 at 0.3333 0.6667 0.8169
Volume 233.6 Å³ per formula unit, formation energy −1724 kJ/mol

### MnTi5S10
Space group P-3m1 (No. 164), 16 atoms in the conventional cell
Cell: a = 3.414 Å, c = 28.760 Å
Ti ×2 at 0.0000 0.0000 0.6094
Ti ×2 at 0.0000 0.0000 0.1964
Ti ×1 at 0.0000 0.0000 0.0000
Mn ×1 at 0.0000 0.0000 0.5000
S ×2 at 0.6667 0.3333 0.5542
S ×2 at 0.6667 0.3333 0.3435
S ×2 at 0.6667 0.3333 0.1476
S ×2 at 0.6667 0.3333 0.9511
S ×2 at 0.6667 0.3333 0.7546
Volume 290.3 Å³ per formula unit, formation energy −2133 kJ/mol

### TlMnV4S8
Space group C2/m (No. 12), 28 atoms in the conventional cell
Cell: a = 17.329 Å, b = 3.296 Å, c = 8.610 Å, β = 106.22 °
Mn ×2 at 0.0000 0.0000 0.0000
Tl ×2 at 0.5000 0.0000 0.5000
V ×4 at 0.2096 0.5000 0.3624
V ×4 at 0.1753 0.5000 0.9960
S ×4 at 0.3432 0.5000 0.5050
S ×4 at 0.2527 0.5000 0.8164
S ×4 at 0.4113 0.5000 0.1650
S ×4 at 0.0810 0.5000 0.1593
Volume 236.1 Å³ per formula unit, formation energy −1321 kJ/mol

Relaxed crystal structures (±0.03 eV/atom)

### Tm4MnS7
Space group Cm (No. 8), 24 atoms in the conventional cell
Cell: a = 12.401 Å, b = 3.738 Å, c = 11.309 Å, β = 105.07 °
Tm ×2 at 0.3061 0.0000 0.2033; neighbours 8 S at 2.67–3.59 Å
Tm ×2 at 0.1941 0.5000 0.8019; neighbours 8 S at 2.66–3.62 Å
Tm ×2 at 0.0001 0.0000 0.0048; neighbours 6 S at 2.61–2.68 Å
Tm ×2 at 0.3864 0.5000 0.5687; neighbours 6 S at 2.62–2.72 Å
Mn ×2 at 0.1147 0.0000 0.4216; neighbours 6 S at 2.54–2.66 Å
S ×2 at 0.2579 0.0000 0.6423; neighbours 1 Mn at 2.66 Å, 4 Tm at 2.72–2.85 Å
S ×2 at 0.2352 0.5000 0.3526; neighbours 2 Mn at 2.64 Å, 3 Tm at 2.67–2.81 Å
S ×2 at 0.1606 0.5000 0.0506; neighbours 5 Tm at 2.68–2.95 Å
S ×2 at 0.3400 0.0000 0.9486; neighbours 5 Tm at 2.68–3.02 Å
S ×2 at 0.4631 0.5000 0.2218; neighbours 1 Mn at 2.54 Å, 3 Tm at 2.61–2.67 Å
S ×2 at 0.0379 0.0000 0.7852; neighbours 4 Tm at 2.64–2.67 Å
S ×2 at 0.0038 0.5000 0.4986; neighbours 2 Mn at 2.60 Å, 4 Tm at 2.62–3.62 Å
Volume 253.1 Å³ per formula unit, formation energy -2.147 eV/atom

### MnVS2
Space group R-3m (No. 166), 12 atoms in the conventional cell
Cell: a = 3.618 Å, c = 17.741 Å
Mn ×3 at 0.6667 0.3333 0.3333; neighbours 6 S at 2.58 Å
V ×3 at 0.3333 0.6667 0.1667; neighbours 6 S at 2.54 Å
S ×6 at 0.0000 0.0000 0.2479; neighbours 3 V at 2.54 Å, 3 Mn at 2.58 Å
Volume 67.0 Å³ per formula unit, formation energy -1.058 eV/atom
Same arrangement of atoms: CeThN2, NaTlO2, CuGaTe2, LiTaN2

### Y6Mn11S20
Space group P1 (No. 1), 37 atoms in the conventional cell
Cell: a = 4.961 Å, b = 4.983 Å, c = 32.044 Å, α = 92.73 °, β = 94.11 °, γ = 101.89 °
Y ×1 at 0.1111 0.1010 0.0097; neighbours 6 S at 2.68–2.80 Å
Y ×1 at 0.5513 0.0729 0.9122; neighbours 6 S at 2.66–2.81 Å
Y ×1 at 0.9308 0.6320 0.8484; neighbours 6 S at 2.67–2.84 Å
Y ×1 at 0.8543 0.0988 0.7513; neighbours 6 S at 2.66–2.79 Å
Y ×1 at 0.2320 0.6472 0.6871; neighbours 6 S at 2.68–2.82 Å
Y ×1 at 0.8687 0.9061 0.5905; neighbours 6 S at 2.70–2.80 Å
Mn ×1 at 0.5804 0.0892 0.4877; neighbours 6 S at 2.51–2.81 Å
Mn ×1 at 0.2425 0.4920 0.5354; neighbours 6 S at 2.52–2.75 Å
Mn ×1 at 0.9363 0.6911 0.4415; neighbours 6 S at 2.55–2.73 Å
Mn ×1 at 0.2860 0.2941 0.3941; neighbours 6 S at 2.53–2.77 Å
Mn ×1 at 0.9881 0.4996 0.3001; neighbours 6 S at 2.54–2.76 Å
Mn ×1 at 0.6378 0.8968 0.3471; neighbours 6 S at 2.55–2.75 Å
Mn ×1 at 0.3392 0.1027 0.2530; neighbours 6 S at 2.55–2.75 Å
Mn ×1 at 0.6900 0.7047 0.2061; neighbours 6 S at 2.54–2.75 Å
Mn ×1 at 0.0406 0.3075 0.1587; neighbours 6 S at 2.55–2.74 Å
Mn ×1 at 0.7484 0.5188 0.0649; neighbours 6 S at 2.56–2.73 Å
Mn ×1 at 0.3930 0.9062 0.1125; neighbours 6 S at 2.51–2.79 Å
S ×1 at 0.6359 0.2716 0.9918; neighbours 1 Mn at 2.56 Å, 3 Y at 2.66–2.70 Å
S ×1 at 0.0282 0.9028 0.9296; neighbours 4 Y at 2.67–2.84 Å
S ×1 at 0.4248 0.5364 0.8802; neighbours 4 Y at 2.73–2.75 Å
S ×1 at 0.7475 0.0928 0.8320; neighbours 4 Y at 2.67–2.81 Å
S ×1 at 0.0377 0.6373 0.7676; neighbours 4 Y at 2.66–2.82 Å
S ×1 at 0.3583 0.1895 0.7187; neighbours 4 Y at 2.71–2.77 Å
S ×1 at 0.7568 0.8370 0.6709; neighbours 4 Y at 2.68–2.79 Å
S ×1 at 0.0733 0.4496 0.6075; neighbours 1 Mn at 2.52 Å, 3 Y at 2.69–2.74 Å
S ×1 at 0.3836 0.0093 0.5570; neighbours 3 Mn at 2.51–2.75 Å, 2 Y at 2.72–2.80 Å
S ×1 at 0.7465 0.6117 0.5127; neighbours 5 Mn at 2.55–2.81 Å, 1 Y at 2.79 Å
S ×1 at 0.0885 0.2181 0.4643; neighbours 6 Mn at 2.53–2.73 Å
S ×1 at 0.4420 0.8175 0.4179; neighbours 6 Mn at 2.53–2.77 Å
S ×1 at 0.7907 0.4226 0.3705; neighbours 6 Mn at 2.54–2.75 Å
S ×1 at 0.1426 0.0246 0.3238; neighbours 6 Mn at 2.54–2.76 Å
S ×1 at 0.4921 0.6286 0.2765; neighbours 6 Mn at 2.54–2.75 Å
S ×1 at 0.8439 0.2307 0.2298; neighbours 6 Mn at 2.54–2.75 Å
S ×1 at 0.1922 0.8349 0.1824; neighbours 6 Mn at 2.53–2.74 Å
S ×1 at 0.5466 0.4362 0.1359; neighbours 6 Mn at 2.54–2.73 Å
S ×1 at 0.8918 0.0456 0.0876; neighbours 5 Mn at 2.55–2.79 Å, 1 Y at 2.80 Å
S ×1 at 0.2467 0.6427 0.0432; neighbours 3 Mn at 2.51–2.73 Å, 2 Y at 2.75–2.79 Å
Volume 771.5 Å³ per formula unit, formation energy -1.462 eV/atom

### YMn2S4
Space group Imma (No. 74), 28 atoms in the conventional cell
Cell: a = 7.197 Å, b = 7.645 Å, c = 10.598 Å
Y ×4 at 0.0000 0.5000 0.0000; neighbours 6 S at 2.67–2.73 Å
Mn ×4 at 0.7500 0.7500 0.7500; neighbours 6 S at 2.41–2.74 Å
Mn ×4 at 0.5000 0.5000 0.0000; neighbours 6 S at 2.58–2.61 Å
S ×8 at 0.0000 0.5409 0.7440; neighbours 3 Mn at 2.41–2.61 Å, 1 Y at 2.73 Å
S ×8 at 0.7592 0.7500 0.4912; neighbours 3 Mn at 2.58–2.74 Å, 2 Y at 2.67 Å
Volume 145.8 Å³ per formula unit, formation energy -1.442 eV/atom

### Zn4MnS5
Space group P3m1 (No. 156), 20 atoms in the conventional cell
Cell: a = 3.836 Å, c = 31.585 Å
Mn ×1 at 0.3333 0.6667 0.7972; neighbours 4 S at 2.39–2.43 Å
Mn ×1 at 0.3333 0.6667 0.0017; neighbours 4 S at 2.40–2.43 Å
Zn ×1 at 0.0000 0.0000 0.1046; neighbours 4 S at 2.34 Å
Zn ×1 at 0.0000 0.0000 0.3016; neighbours 4 S at 2.34 Å
Zn ×1 at 0.0000 0.0000 0.4985; neighbours 4 S at 2.34 Å
Zn ×1 at 0.0000 0.0000 0.6955; neighbours 4 S at 2.34 Å
Zn ×1 at 0.0000 0.0000 0.9000; neighbours 4 S at 2.34 Å
Zn ×1 at 0.3333 0.6667 0.2031; neighbours 4 S at 2.34 Å
Zn ×1 at 0.3333 0.6667 0.4001; neighbours 4 S at 2.34 Å
Zn ×1 at 0.3333 0.6667 0.5970; neighbours 4 S at 2.34 Å
S ×1 at 0.0000 0.0000 0.0306; neighbours 1 Zn at 2.34 Å, 3 Mn at 2.40 Å
S ×1 at 0.0000 0.0000 0.2275; neighbours 4 Zn at 2.34 Å
S ×1 at 0.0000 0.0000 0.4244; neighbours 4 Zn at 2.34 Å
S ×1 at 0.0000 0.0000 0.6213; neighbours 4 Zn at 2.34 Å
S ×1 at 0.0000 0.0000 0.8260; neighbours 1 Zn at 2.34 Å, 3 Mn at 2.39 Å
S ×1 at 0.3333 0.6667 0.1290; neighbours 4 Zn at 2.34 Å
S ×1 at 0.3333 0.6667 0.3259; neighbours 4 Zn at 2.34 Å
S ×1 at 0.3333 0.6667 0.5228; neighbours 4 Zn at 2.34 Å
S ×1 at 0.3333 0.6667 0.7203; neighbours 3 Zn at 2.35 Å, 1 Mn at 2.43 Å
S ×1 at 0.3333 0.6667 0.9248; neighbours 3 Zn at 2.35 Å, 1 Mn at 2.43 Å
Volume 201.3 Å³ per formula unit, formation energy -1.055 eV/atom
Same arrangement of atoms: Zn4CoO5, MgZn4O5, Cd4HgSe5

### ZnMn4S8
Space group R-3m (No. 166), 39 atoms in the conventional cell
Cell: a = 6.867 Å, c = 17.650 Å
Mn ×9 at 0.1667 0.8333 0.3333; neighbours 6 S at 2.36 Å
Mn ×3 at 0.0000 0.0000 0.0000; neighbours 6 S at 2.47 Å
Zn ×3 at 0.3333 0.6667 0.1667; neighbours 6 S at 2.47 Å
S ×18 at 0.1742 0.8258 0.0765; neighbours 3 Mn at 2.36–2.47 Å, 1 Zn at 2.47 Å
S ×6 at 0.6667 0.3333 0.0741; neighbours 3 Mn at 2.38 Å
Volume 240.3 Å³ per formula unit, formation energy -0.724 eV/atom
Same arrangement of atoms: MgFe4O8, MgCo4O8, MgNi4O8, ZnTi4O8